Crystal structures (computed, from a machine-learned potential, ±0.05 eV per atom)

### CaTeO4
Space group Pccn (No. 56), 48 atoms in the conventional cell
Cell: a = 6.455 Å, b = 12.953 Å, c = 8.800 Å
Ca ×8 at 0.8646 0.5437 0.1858; neighbours 8 O at 2.32–2.81 Å
Te ×8 at 0.8390 0.3595 0.4530; neighbours 5 O at 1.81–2.01 Å
O ×8 at 0.0327 0.3887 0.3092; neighbours 1 Te at 1.82 Å, 2 Ca at 2.32–2.53 Å
O ×8 at 0.6985 0.4837 0.4259; neighbours 1 Te at 1.86 Å, 3 Ca at 2.40–2.49 Å
O ×8 at 0.9001 0.3790 0.6511; neighbours 1 Te at 1.81 Å, 2 Ca at 2.32–2.75 Å
O ×8 at 0.5771 0.2895 0.4448; neighbours 2 Te at 1.92–2.01 Å, 1 Ca at 2.81 Å
Volume 92.0 Å³ per formula unit, formation energy -11.49 eV per formula unit

### ReSbN
Space group P4/nmm (No. 129), 6 atoms in the conventional cell, origin choice 2
Cell: a = 3.393 Å, c = 8.413 Å
Re ×2 at 0.7500 0.7500 0.1296; neighbours 4 N at 2.02 Å, 4 Sb at 2.96 Å
Sb ×2 at 0.7500 0.7500 0.6636; neighbours 4 Re at 2.96 Å
N ×2 at 0.7500 0.2500 0.0000; neighbours 4 Re at 2.02 Å
Volume 48.4 Å³ per formula unit, formation energy 1.35 eV per formula unit